Rb2MgFe2S4 polymorphs (computed, from a machine-learned potential, ±6 kJ/mol)

a) Cm, 225.1 Å³ per formula unit, relative energy 64.2 kJ/mol; a = 13.581 Å, b = 5.070 Å, c = 7.349 Å, β = 117.2 °
   Rb: 7 to 8 S at 3.23–4.11 Å
   Mg: 4 S at 2.39–2.70 Å
   Fe: 4 S at 2.28–2.44 Å, 2 Fe at 2.51–2.56 Å
   S: 2 Fe at 2.28–2.44 Å, 0 to 2 Mg at 2.39–2.70 Å, 3 to 4 Rb at 3.23–4.11 Å

b) C2, 274.0 Å³ per formula unit, relative energy 142.0 kJ/mol; a = 12.390 Å, b = 9.545 Å, c = 5.021 Å, β = 112.7 °
   Rb: 6 S at 3.28–3.58 Å
   Mg: 4 S at 2.51–2.53 Å
   Fe: 4 S at 2.26–2.72 Å, 1 Fe at 2.35 Å
   S: 2 Fe at 2.26–2.72 Å, 0 to 2 Mg at 2.51–2.53 Å, 2 to 4 Rb at 3.28–3.58 Å

c) P1, 223.0 Å³ per formula unit, relative energy 0.0 kJ/mol; a = 6.175 Å, b = 6.714 Å, c = 6.790 Å, α = 111.4 °, β = 108.9 °, γ = 105.6 °
   Rb: 7 to 8 S at 3.23–4.07 Å
   Mg: 4 S at 2.42–2.47 Å
   Fe: 4 S at 2.33–2.43 Å
   S: 2 Fe at 2.33–2.43 Å, 1 Mg at 2.42–2.47 Å, 3 to 4 Rb at 3.23–4.07 Å

---

Relaxed crystal structure (±0.03 eV per atom)

### Rb3FeO3
Space group P2_1/c (No. 14), 28 atoms in the conventional cell
Cell: a = 7.535 Å, b = 12.362 Å, c = 6.994 Å, β = 117.44 °
Rb ×4 at 0.2308 0.0460 0.0092; neighbours 5 O at 2.73–3.05 Å
Rb ×4 at 0.0236 0.3272 0.9414; neighbours 4 O at 2.69–2.91 Å
Rb ×4 at 0.4344 0.7987 0.1363; neighbours 6 O at 2.82–3.27 Å
Fe ×4 at 0.3473 0.5528 0.0058; neighbours 4 O at 1.83–1.97 Å
O ×4 at 0.3873 0.4020 0.9565; neighbours 2 Fe at 1.94–1.97 Å, 4 Rb at 2.83–3.03 Å
O ×4 at 0.8510 0.1250 0.7276; neighbours 1 Fe at 1.86 Å, 6 Rb at 2.80–3.27 Å
O ×4 at 0.6607 0.4199 0.7410; neighbours 1 Fe at 1.83 Å, 5 Rb at 2.69–3.02 Å
Volume 144.5 Å³ per formula unit, formation energy -11.18 eV per formula unit